# Crystal structures (computed, from a machine-learned potential, ±0.05 eV/atom)

Na8ZnTi3Si5SO24
Space group P1 (No. 1), 126 atoms in the conventional cell
Cell: a = 8.921 Å, b = 8.923 Å, c = 21.417 Å, α = 90.27 °, β = 90.15 °, γ = 119.97 °
Na: neighbours 6 to 8 O at 2.25–3.05 Å
Ti: neighbours 6 O at 1.76–2.34 Å
Zn: neighbours 4 to 6 O at 1.91–2.30 Å
Si: neighbours 4 O at 1.58–1.68 Å
S: neighbours 4 O at 1.45–1.50 Å
O: neighbours 0 to 1 S at 1.45–1.50 Å, 0 to 1 Zn at 1.91–2.30 Å, 1 to 3 Na at 2.25–3.05 Å, 0 to 1 Si at 1.58–1.68 Å, 0 to 1 Ti at 1.76–2.34 Å
Volume 492.3 Å³ per formula unit, formation energy -2.707 eV/atom

NaBa3B7Si2O20
Space group C2/c (No. 15), 132 atoms in the conventional cell
Cell: a = 14.663 Å, b = 8.409 Å, c = 13.670 Å, β = 115.65 °
Ba ×4 at 0.5000 0.0682 0.7500; neighbours 12 O at 2.70–3.46 Å
Ba ×8 at 0.2972 0.5651 0.3065; neighbours 11 O at 2.69–3.22 Å
Na ×4 at 0.2500 0.2500 0.5000; neighbours 8 O at 2.30–2.93 Å
Si ×8 at 0.6346 0.1111 0.5064; neighbours 4 O at 1.62–1.64 Å
B ×8 at 0.5588 0.8107 0.5287; neighbours 4 O at 1.44–1.49 Å
B ×8 at 0.3446 0.6581 0.6228; neighbours 4 O at 1.42–1.49 Å
B ×8 at 0.4165 0.4378 0.5573; neighbours 3 O at 1.35–1.37 Å
B ×4 at 0.5000 0.5102 0.7500; neighbours 4 O at 1.44–1.50 Å
O ×8 at 0.4507 0.8096 0.4640; neighbours 1 B at 1.44 Å, 1 Si at 1.62 Å, 2 Ba at 3.12–3.46 Å
O ×8 at 0.6108 0.9209 0.4852; neighbours 1 B at 1.48 Å, 1 Si at 1.64 Å, 1 Na at 2.43 Å, 1 Ba at 2.91 Å
O ×8 at 0.4003 0.3476 0.4674; neighbours 2 B at 1.37–1.45 Å, 1 Na at 2.56 Å, 1 Ba at 2.76 Å
O ×8 at 0.4870 0.4006 0.6583; neighbours 2 B at 1.35–1.50 Å, 2 Ba at 3.00–3.04 Å
O ×8 at 0.6347 0.1728 0.3938; neighbours 1 B at 1.49 Å, 1 Si at 1.62 Å, 2 Ba at 2.92–3.22 Å
O ×8 at 0.3498 0.5605 0.5354; neighbours 2 B at 1.36–1.48 Å, 1 Ba at 2.88 Å, 1 Na at 2.93 Å
O ×8 at 0.2607 0.8530 0.3873; neighbours 1 B at 1.49 Å, 1 Si at 1.62 Å, 2 Ba at 2.81–2.99 Å
O ×8 at 0.4100 0.6009 0.7277; neighbours 2 B at 1.42–1.44 Å, 1 Ba at 2.72 Å
O ×8 at 0.8147 0.6984 0.6830; neighbours 1 Na at 2.30 Å, 3 Ba at 2.69–2.80 Å
O ×8 at 0.5921 0.8723 0.6409; neighbours 1 B at 1.49 Å, 2 Ba at 2.92 Å
Volume 379.9 Å³ per formula unit, formation energy -2.688 eV/atom

KNi2In9
Space group P6/mmm (No. 191), 12 atoms in the conventional cell
Cell: a = 8.666 Å, c = 4.266 Å
K ×1 at 0.0000 0.0000 0.0000; neighbours 12 In at 3.77 Å, 2 K at 4.27 Å
In ×6 at 0.5852 0.7926 0.5000; neighbours 2 Ni at 2.85 Å, 8 In at 3.11–3.27 Å, 2 K at 3.77 Å
In ×3 at 0.5000 0.0000 0.0000; neighbours 2 Ni at 2.50 Å, 8 In at 3.11 Å
Ni ×2 at 0.6667 0.3333 0.0000; neighbours 9 In at 2.50–2.85 Å
Volume 277.5 Å³ per formula unit, formation energy -0.176 eV/atom
Same arrangement of atoms: CaCo2Al9, KCo2In9

WO3
Space group Cmcm (No. 63), 16 atoms in the conventional cell
Cell: a = 5.471 Å, b = 5.510 Å, c = 7.377 Å
W ×4 at 0.0000 0.5708 0.2500; neighbours 6 O at 1.76–2.14 Å
O ×8 at 0.2474 0.2262 0.7500; neighbours 2 W at 1.76–2.14 Å
O ×4 at 0.0000 0.5000 0.5000; neighbours 2 W at 1.89 Å
Volume 55.6 Å³ per formula unit, formation energy -2.199 eV/atom

SmBi3Ru4O14
Space group R-3m (No. 166), 66 atoms in the conventional cell
Cell: a = 7.231 Å, c = 17.826 Å
Sm ×3 at 0.3333 0.6667 0.1667; neighbours 8 O at 2.20–2.51 Å
Bi ×9 at 0.5000 0.0000 0.0000; neighbours 8 O at 2.22–2.52 Å
Ru ×3 at 0.0000 0.0000 0.0000; neighbours 6 O at 1.98 Å
Ru ×9 at 0.8333 0.6667 0.1667; neighbours 6 O at 1.99 Å
O ×18 at 0.2709 0.1355 0.0572; neighbours 2 Ru at 1.98 Å, 2 Bi at 2.52 Å
O ×18 at 0.7260 0.8630 0.1941; neighbours 2 Ru at 1.99 Å, 1 Sm at 2.51 Å, 1 Bi at 2.51 Å
O ×6 at 0.3333 0.6667 0.2902; neighbours 1 Sm at 2.20 Å, 3 Bi at 2.22 Å
Volume 269.1 Å³ per formula unit, formation energy -1.412 eV/atom
Same arrangement of atoms: YBi3Ru4O14, Nd3HoZr4O14, LaY3Ti4O14, NdBi3Ru4O14

CsRb2RhF6
Space group Fm-3m (No. 225), 40 atoms in the conventional cell
Cell: a = 9.327 Å
Cs ×4 at 0.0000 0.0000 0.5000; neighbours 6 F at 2.70 Å
Rb ×8 at 0.7500 0.7500 0.2500; neighbours 12 F at 3.32 Å
Rh ×4 at 0.0000 0.5000 0.5000; neighbours 6 F at 1.96 Å
F ×24 at 0.0000 0.0000 0.2104; neighbours 1 Rh at 1.96 Å, 1 Cs at 2.70 Å, 4 Rb at 3.32 Å
Volume 202.9 Å³ per formula unit, formation energy -2.490 eV/atom
Same arrangement of atoms: NaBa2ReO6

SnH12C6N2S2O2
Space group P2_1/c (No. 14), 100 atoms in the conventional cell
Cell: a = 7.483 Å, b = 7.405 Å, c = 20.072 Å, β = 104.28 °
Sn ×4 at 0.6101 0.3052 0.2891; neighbours 3 O at 2.22–2.91 Å, 3 S at 2.60–3.35 Å
H ×4 at 0.5256 0.8337 0.3843; neighbours 1 C at 1.08 Å
H ×4 at 0.4487 0.8374 0.4621; neighbours 1 C at 1.09 Å
H ×4 at 0.6700 0.9203 0.4610; neighbours 1 C at 1.09 Å
H ×4 at 0.7355 0.4693 0.5421; neighbours 1 C at 1.09 Å
H ×4 at 0.8746 0.6634 0.5422; neighbours 1 C at 1.09 Å
H ×4 at 0.6544 0.6840 0.5607; neighbours 1 C at 1.09 Å
H ×4 at 0.9633 0.0819 0.2405; neighbours 1 C at 1.09 Å
H ×4 at 0.7978 0.1584 0.1672; neighbours 1 C at 1.09 Å
H ×4 at 0.9685 0.0001 0.1579; neighbours 1 C at 1.09 Å
H ×4 at 0.1051 0.4747 0.1148; neighbours 1 C at 1.08 Å
H ×4 at 0.0030 0.2760 0.0714; neighbours 1 C at 1.09 Å
H ×4 at 0.8700 0.4241 0.1096; neighbours 1 C at 1.09 Å
C ×4 at 0.6389 0.5133 0.4100; neighbours 1 O at 1.28 Å, 1 N at 1.33 Å, 1 S at 1.74 Å
C ×4 at 0.2245 0.2963 0.2225; neighbours 1 O at 1.26 Å, 1 N at 1.34 Å, 1 S at 1.76 Å
C ×4 at 0.5664 0.8184 0.4397; neighbours 3 H at 1.08 Å, 1 N at 1.46 Å
C ×4 at 0.7332 0.6123 0.5300; neighbours 3 H at 1.09 Å, 1 N at 1.45 Å
C ×4 at 0.9411 0.1179 0.1867; neighbours 3 H at 1.09 Å, 1 N at 1.45 Å
C ×4 at 0.0070 0.3668 0.1147; neighbours 3 H at 1.08 Å, 1 N at 1.46 Å
S ×4 at 0.7367 0.3013 0.4304; neighbours 1 C at 1.74 Å, 1 Sn at 2.76 Å
S ×4 at 0.2971 0.1664 0.2975; neighbours 1 C at 1.76 Å, 2 Sn at 2.60–3.35 Å
N ×4 at 0.6446 0.6398 0.4577; neighbours 3 C at 1.33–1.46 Å
N ×4 at 0.0605 0.2673 0.1791; neighbours 3 C at 1.34–1.46 Å
O ×4 at 0.5581 0.5470 0.3472; neighbours 1 C at 1.28 Å, 1 Sn at 2.22 Å
O ×4 at 0.3333 0.4161 0.2111; neighbours 1 C at 1.26 Å, 2 Sn at 2.41–2.91 Å
Volume 269.5 Å³ per formula unit, formation energy -0.294 eV/atom

MgY3
Space group Fm-3m (No. 225), 16 atoms in the conventional cell
Cell: a = 7.826 Å
Y ×4 at 0.0000 0.0000 0.0000; neighbours 8 Y at 3.39 Å, 6 Mg at 3.91 Å
Y ×8 at 0.7500 0.7500 0.7500; neighbours 10 Y at 3.39–3.91 Å, 4 Mg at 3.39 Å
Mg ×4 at 0.0000 0.5000 0.0000; neighbours 14 Y at 3.39–3.91 Å
Volume 119.8 Å³ per formula unit, formation energy 0.067 eV/atom
Same arrangement of atoms: BaYb3, FeAg3, Cu3Al, Na3Tl

* * *

# Crystal structure (±0.7 kcal/mol per atom)

Cu2GeTe3
Space group Fdd2 (No. 43), 96 atoms in the conventional cell
Cell: a = 8.427 Å, b = 25.271 Å, c = 11.839 Å
Cu ×16; neighbours 4 Te at 2.54–2.61 Å
Cu ×8; neighbours 4 Te at 2.54–2.59 Å
Cu ×8; neighbours 4 Te at 2.54 Å
Ge ×16; neighbours 4 Te at 2.56–2.68 Å
Te ×16; neighbours 2 Cu at 2.59–2.61 Å, 2 Ge at 2.66–2.68 Å
Te ×16; neighbours 3 Cu at 2.54 Å, 1 Ge at 2.57 Å
Te ×16; neighbours 3 Cu at 2.54 Å, 1 Ge at 2.56 Å
Volume 157.6 Å³ per formula unit, formation energy -21 kcal/mol